Relaxed crystal structure (computed, machine-learned potential, ±0.7 kcal/mol per atom)

### KPrEuSbO6
Space group F-43m (No. 216), 40 atoms in the conventional cell
Cell: a = 8.307 Å
K ×4; neighbours 12 O at 2.94 Å
Pr ×4; neighbours 12 O at 2.94 Å
Eu ×4; neighbours 6 O at 2.20 Å
Sb ×4; neighbours 6 O at 1.95 Å
O ×24; neighbours 1 Sb at 1.95 Å, 1 Eu at 2.20 Å, 2 K at 2.94 Å, 2 Pr at 2.94 Å
Volume 143.3 Å³ per formula unit, formation energy -593 kcal/mol